Relaxed crystal structure (calculated, machine-learned potential, ±0.03 eV per atom)

### Mg14YBiO16
Space group Pm (No. 6), 32 atoms in the conventional cell
Cell: a = 8.846 Å, b = 4.156 Å, c = 10.032 Å, β = 95.56 °
Y ×1 at 0.0070 0.0000 0.9927
Mg ×1 at 0.4735 0.0000 0.0078
Mg ×1 at 0.9632 0.0000 0.5535
Mg ×1 at 0.7159 0.5000 0.0159
Mg ×1 at 0.2562 0.5000 0.9392
Mg ×1 at 0.7992 0.5000 0.4066
Mg ×1 at 0.1932 0.5000 0.5347
Mg ×1 at 0.0444 0.5000 0.2146
Mg ×1 at 0.4670 0.5000 0.2531
Mg ×1 at 0.9269 0.5000 0.7427
Mg ×1 at 0.4980 0.5000 0.7934
Mg ×1 at 0.7504 0.0000 0.2150
Mg ×1 at 0.2479 0.0000 0.3418
Mg ×1 at 0.7155 0.0000 0.7968
Mg ×1 at 0.2687 0.0000 0.7369
Bi ×1 at 0.5657 0.0000 0.5165
O ×1 at 0.0557 0.0000 0.2123
O ×1 at 0.4997 0.0000 0.2080
O ×1 at 0.9442 0.0000 0.7606
O ×1 at 0.4926 0.0000 0.7934
O ×1 at 0.8062 0.5000 0.2067
O ×1 at 0.2498 0.5000 0.3307
O ×1 at 0.7269 0.5000 0.8140
O ×1 at 0.2703 0.5000 0.7356
O ×1 at 0.0500 0.5000 0.0012
O ×1 at 0.4819 0.5000 0.9995
O ×1 at 0.9663 0.5000 0.5538
O ×1 at 0.5867 0.5000 0.4295
O ×1 at 0.7437 0.0000 0.0093
O ×1 at 0.2475 0.0000 0.9397
O ×1 at 0.7997 0.0000 0.4078
O ×1 at 0.1861 0.0000 0.5367
Volume 367.1 Å³ per formula unit, formation energy -90.06 eV per formula unit